# Coordination of Ge by O alone, 5016 crystal sites (calculated)

neighbours  share
6           46%
4           38%
5           14%
other       1%

# Coordination of Ge by S alone, 353 crystal sites

neighbours  share
4           95%
3           3%
6           3%